# Relaxed crystal structure (calculated, machine-learned potential, ±4 kJ/mol per atom)

PbU2S5
Space group P2_1/c (No. 14), 32 atoms in the conventional cell
Cell: a = 8.235 Å, b = 7.463 Å, c = 11.698 Å, β = 90.19 °
U ×4 at 0.0025 0.5221 0.3200; neighbours 8 S at 2.74–2.97 Å
U ×4 at 0.7542 0.5773 0.0065; neighbours 8 S at 2.66–3.64 Å
Pb ×4 at 0.5226 0.4967 0.3221; neighbours 8 S at 2.74–3.56 Å
S ×4 at 0.0461 0.6638 0.0990; neighbours 4 U at 2.71–2.87 Å
S ×4 at 0.7823 0.9553 0.0000; neighbours 3 U at 2.79–2.83 Å, 2 Pb at 3.00–3.28 Å
S ×4 at 0.2216 0.8381 0.3142; neighbours 3 U at 2.76–2.97 Å, 2 Pb at 2.90–3.56 Å
S ×4 at 0.5379 0.1576 0.4109; neighbours 2 U at 2.66–2.74 Å, 2 Pb at 2.74–3.02 Å
S ×4 at 0.7724 0.8036 0.2818; neighbours 4 U at 2.74–3.64 Å, 2 Pb at 3.07–3.12 Å
Volume 179.7 Å³ per formula unit, formation energy -1158 kJ/mol

---

# Relaxed crystal structures (±1.2 kcal/mol per atom)

PbSb
Space group Amm2 (No. 38), 4 atoms in the conventional cell
Cell: a = 5.360 Å, b = 5.232 Å, c = 3.990 Å
Sb ×2; neighbours 4 Sb at 3.29 Å, 4 Pb at 3.33–3.36 Å
Pb ×2; neighbours 4 Pb at 3.29 Å, 4 Sb at 3.33–3.36 Å
Volume 55.9 Å³ per formula unit, formation energy 6 kcal/mol

---

Pb3Sb
Space group P6_3/mmc (No. 194), 8 atoms in the conventional cell
Cell: a = 6.838 Å, c = 5.708 Å
Sb ×2; neighbours 12 Pb at 3.42–3.46 Å
Pb ×6; neighbours 8 Pb at 3.38–3.48 Å, 4 Sb at 3.42–3.46 Å
Volume 115.6 Å³ per formula unit, formation energy 5 kcal/mol

---

PbSb2Te4
Space group R-3m (No. 166), 21 atoms in the conventional cell
Cell: a = 4.324 Å, c = 41.407 Å
Sb ×6; neighbours 6 Te at 2.99–3.15 Å
Te ×6; neighbours 3 Sb at 3.15 Å, 3 Pb at 3.19 Å
Te ×6; neighbours 3 Sb at 2.99 Å
Pb ×3; neighbours 6 Te at 3.19 Å
Volume 223.5 Å³ per formula unit, formation energy -28 kcal/mol

---

ScPb3
Space group P6_3/mmc (No. 194), 8 atoms in the conventional cell
Cell: a = 6.483 Å, c = 5.795 Å
Sc ×2; neighbours 12 Pb at 3.24–3.43 Å
Pb ×6; neighbours 8 Pb at 3.19–3.47 Å, 4 Sc at 3.24–3.43 Å
Volume 105.5 Å³ per formula unit, formation energy -14 kcal/mol